Relaxed crystal structures (calculated, ±0.07 eV per atom)

### Be25U2Cu
Space group Fm-3 (No. 202), 112 atoms in the conventional cell
Cell: a = 10.231 Å
U ×8 at 0.7500 0.7500 0.2500; neighbours 24 Be at 2.96–3.02 Å
Be ×48 at 0.8877 0.0000 0.6751; neighbours 10 Be at 2.13–2.30 Å, 2 U at 3.02 Å
Be ×48 at 0.3195 0.0000 0.6216; neighbours 8 Be at 2.19–2.31 Å, 1 Cu at 2.23 Å, 2 U at 2.96 Å
Be ×4 at 0.0000 0.0000 0.5000; neighbours 12 Be at 2.13 Å
Cu ×4 at 0.5000 0.0000 0.5000; neighbours 12 Be at 2.23 Å
Volume 267.8 Å³ per formula unit, formation energy -3.14 eV per formula unit
Same arrangement of atoms: Be25U2Ga

### TlHgAs3S6
Space group P2_1/c (No. 14), 44 atoms in the conventional cell
Cell: a = 5.950 Å, b = 11.297 Å, c = 16.957 Å, β = 110.34 °
Tl ×4 at 0.0660 0.8839 0.1850; neighbours 7 S at 3.13–3.44 Å
Hg ×4 at 0.8471 0.6027 0.9036; neighbours 5 S at 2.41–3.19 Å
As ×4 at 0.5930 0.6292 0.0689; neighbours 3 S at 2.24–2.31 Å
As ×4 at 0.6846 0.3410 0.5822; neighbours 3 S at 2.20–2.33 Å
As ×4 at 0.4496 0.8709 0.7485; neighbours 3 S at 2.23–2.28 Å
S ×4 at 0.3350 0.3699 0.6122; neighbours 2 As at 2.26–2.33 Å, 1 Hg at 3.19 Å
S ×4 at 0.6319 0.5644 0.7565; neighbours 1 As at 2.23 Å, 1 Hg at 2.41 Å, 2 Tl at 3.21–3.27 Å
S ×4 at 0.7855 0.8616 0.7126; neighbours 2 As at 2.28–2.31 Å, 2 Tl at 3.32–3.35 Å
S ×4 at 0.4856 0.6744 0.5593; neighbours 2 As at 2.26–2.30 Å, 1 Tl at 3.43 Å
S ×4 at 0.9488 0.8566 0.5520; neighbours 1 As at 2.24 Å, 2 Hg at 2.42–3.02 Å, 1 Tl at 3.44 Å
S ×4 at 0.2609 0.8457 0.3797; neighbours 1 As at 2.20 Å, 1 Hg at 2.69 Å, 1 Tl at 3.13 Å
Volume 267.2 Å³ per formula unit, formation energy -2.57 eV per formula unit

### MgCo4O8
Space group R3m (No. 160), 39 atoms in the conventional cell
Cell: a = 5.640 Å, c = 13.978 Å
Mg ×3 at 0.6667 0.3333 0.4561; neighbours 4 O at 1.92–1.95 Å
Co ×9 at 0.1646 0.3292 0.3337; neighbours 6 O at 1.82–1.94 Å
Co ×3 at 0.3333 0.6667 0.5473; neighbours 4 O at 1.84–1.97 Å
O ×3 at 0.6667 0.3333 0.5956; neighbours 3 Co at 1.89 Å, 1 Mg at 1.95 Å
O ×9 at 0.3066 0.1533 0.4014; neighbours 2 Co at 1.82 Å, 1 Mg at 1.92 Å
O ×9 at 0.1577 0.3154 0.5943; neighbours 3 Co at 1.84–1.89 Å
O ×3 at 0.3333 0.6667 0.4065; neighbours 4 Co at 1.94–1.97 Å
Volume 128.4 Å³ per formula unit, formation energy -17.09 eV per formula unit

### MgGaBO4
Space group Pnma (No. 62), 28 atoms in the conventional cell
Cell: a = 9.183 Å, b = 3.048 Å, c = 9.272 Å
Mg ×4 at 0.6036 0.7500 0.8147; neighbours 6 O at 1.98–2.15 Å
Ga ×4 at 0.6155 0.7500 0.4323; neighbours 6 O at 1.95–2.09 Å
B ×4 at 0.6656 0.7500 0.1296; neighbours 3 O at 1.33–1.40 Å
O ×4 at 0.0080 0.7500 0.8848; neighbours 3 Ga at 1.95 Å, 1 Mg at 2.05 Å
O ×4 at 0.5211 0.7500 0.1289; neighbours 1 B at 1.33 Å, 2 Mg at 1.98 Å
O ×4 at 0.7446 0.7500 1.0000; neighbours 1 B at 1.40 Å, 2 Ga at 2.09 Å, 1 Mg at 2.15 Å
O ×4 at 0.7417 0.7500 0.2602; neighbours 1 B at 1.40 Å, 1 Ga at 1.97 Å, 2 Mg at 2.14 Å
Volume 64.9 Å³ per formula unit, formation energy -19.15 eV per formula unit


Relaxed crystal structures (±0.03 eV per atom)

Be3Fe4Si3TeO12
Space group Cc (No. 9), 92 atoms in the conventional cell
Cell: a = 11.746 Å, b = 11.757 Å, c = 8.317 Å, β = 90.79 °
Be ×4 at 0.8753 0.8758 0.9986; neighbours 4 O at 1.62 Å
Be ×4 at 0.1251 0.8742 0.5012; neighbours 4 O at 1.62–1.64 Å
Be ×4 at 0.0000 0.5018 0.7503; neighbours 4 O at 1.62 Å
Fe ×4 at 0.7448 0.9343 0.3137; neighbours 3 O at 1.99–2.05 Å, 1 Te at 2.67 Å
Fe ×4 at 0.4342 0.7513 0.1901; neighbours 3 O at 2.00–2.04 Å, 1 Te at 2.65 Å
Fe ×4 at 0.5630 0.7500 0.6783; neighbours 3 O at 2.00–2.05 Å, 1 Te at 2.67 Å
Fe ×4 at 0.7444 0.5659 0.3131; neighbours 3 O at 1.99–2.06 Å, 1 Te at 2.67 Å
Si ×4 at 0.4995 0.5022 0.2507; neighbours 4 O at 1.62 Å
Si ×4 at 0.8757 0.3764 0.4984; neighbours 4 O at 1.62 Å
Si ×4 at 0.1254 0.6266 0.5011; neighbours 4 O at 1.62 Å
Te ×4 at 0.2509 0.7500 0.0004; neighbours 4 Fe at 2.65–2.67 Å
O ×4 at 0.0353 0.6142 0.6466; neighbours 1 Si at 1.63 Å, 1 Be at 1.63 Å, 1 Fe at 2.01 Å
O ×4 at 0.7521 0.3931 0.5799; neighbours 1 Si at 1.62 Å, 1 Be at 1.64 Å, 1 Fe at 2.00 Å
O ×4 at 0.6095 0.4701 0.3627; neighbours 1 Be at 1.62 Å, 1 Si at 1.63 Å, 1 Fe at 1.99 Å
O ×4 at 0.7518 0.1085 0.5799; neighbours 1 Be at 1.62 Å, 1 Si at 1.63 Å, 1 Fe at 2.01 Å
O ×4 at 0.8937 0.7496 0.9222; neighbours 1 Si at 1.63 Å, 1 Be at 1.63 Å, 1 Fe at 2.00 Å
O ×4 at 0.6065 0.7498 0.9183; neighbours 1 Si at 1.62 Å, 1 Be at 1.63 Å, 1 Fe at 2.05 Å
O ×4 at 0.8865 0.9669 0.8519; neighbours 1 Si at 1.62 Å, 1 Be at 1.63 Å, 1 Fe at 2.05 Å
O ×4 at 0.4712 0.6089 0.6408; neighbours 1 Si at 1.63 Å, 1 Be at 1.63 Å, 1 Fe at 2.00 Å
O ×4 at 0.8870 0.5326 0.8528; neighbours 1 Si at 1.62 Å, 1 Be at 1.63 Å, 1 Fe at 2.06 Å
O ×4 at 0.0347 0.8864 0.6469; neighbours 1 Si at 1.63 Å, 1 Be at 1.63 Å, 1 Fe at 2.04 Å
O ×4 at 0.6102 0.9694 0.8619; neighbours 1 Si at 1.63 Å, 1 Be at 1.63 Å, 1 Fe at 1.99 Å
O ×4 at 0.4719 0.8915 0.6394; neighbours 1 Be at 1.62 Å, 1 Si at 1.63 Å, 1 Fe at 2.00 Å
Volume 287.1 Å³ per formula unit, formation energy -56.56 eV per formula unit

Sr8Co6Cl4O15
Space group Cm (No. 8), 66 atoms in the conventional cell
Cell: a = 5.554 Å, b = 30.961 Å, c = 5.554 Å, β = 91.00 °
Sr ×4 at 0.7593 0.5607 0.2432; neighbours 11 O at 2.58–3.04 Å
Sr ×4 at 0.2433 0.5607 0.7593; neighbours 11 O at 2.58–3.04 Å
Sr ×4 at 0.7506 0.6792 0.2448; neighbours 4 O at 2.46–2.64 Å, 5 Cl at 2.97–3.24 Å
Sr ×4 at 0.2452 0.6792 0.7510; neighbours 4 O at 2.46–2.64 Å, 5 Cl at 2.97–3.24 Å
Co ×4 at 0.7584 0.8819 0.2586; neighbours 5 O at 1.87–2.18 Å
Co ×4 at 0.2418 0.8816 0.7415; neighbours 5 O at 1.83–2.14 Å
Co ×2 at 0.7623 0.5000 0.7622; neighbours 5 O at 1.82–2.06 Å
Co ×2 at 0.2442 0.5000 0.2442; neighbours 5 O at 1.84–1.91 Å
Cl ×4 at 0.7462 0.7840 0.2477; neighbours 5 Sr at 2.98–3.24 Å
Cl ×4 at 0.2518 0.7838 0.7504; neighbours 5 Sr at 2.97–3.24 Å
O ×4 at 0.7994 0.9422 0.2994; neighbours 2 Co at 1.84–1.89 Å, 4 Sr at 2.58–3.01 Å
O ×4 at 0.2019 0.9431 0.7019; neighbours 2 Co at 1.82–1.93 Å, 4 Sr at 2.58–3.02 Å
O ×4 at 0.4789 0.8780 0.9790; neighbours 2 Co at 1.85–2.18 Å, 4 Sr at 2.64–2.70 Å
O ×4 at 0.0139 0.8668 0.5139; neighbours 2 Co at 1.83–2.04 Å, 4 Sr at 2.46–3.04 Å
O ×4 at 0.9790 0.8728 0.0133; neighbours 2 Co at 1.87–2.14 Å, 4 Sr at 2.52–2.87 Å
O ×4 at 0.5132 0.8729 0.4791; neighbours 2 Co at 1.87–2.13 Å, 4 Sr at 2.52–2.87 Å
O ×2 at 0.5026 0.0000 0.0026; neighbours 2 Co at 1.87 Å, 4 Sr at 2.68 Å
O ×2 at 0.5025 0.5000 0.0222; neighbours 2 Co at 1.91–2.06 Å, 4 Sr at 2.65–2.77 Å
O ×2 at 0.0223 0.5000 0.5026; neighbours 2 Co at 1.91–2.06 Å, 4 Sr at 2.65–2.77 Å
Volume 477.4 Å³ per formula unit, formation energy -74.11 eV per formula unit